Relaxed crystal structure (computed, machine-learned potential, ±1.2 kcal/mol per atom)

SmEr3
Space group I4/mmm (No. 139), 8 atoms in the conventional cell
Cell: a = 4.960 Å, c = 9.886 Å
Sm ×2 at 0.5000 0.5000 0.5000
Er ×4 at 0.5000 0.0000 0.7500
Er ×2 at 0.0000 0.0000 0.5000
Volume 121.6 Å³ per formula unit, formation energy 3 kcal/mol